Crystal structures (computed, ±0.05 eV/atom)

LiSr4Mn2Ga2O11
Space group P1 (No. 1), 20 atoms in the conventional cell
Cell: a = 5.446 Å, b = 5.676 Å, c = 8.841 Å, α = 105.29 °, β = 107.01 °, γ = 91.99 °
Sr ×1 at 0.4120 0.9125 0.7476
Sr ×1 at 0.8767 0.3527 0.6992
Sr ×1 at 0.1937 0.7038 0.3119
Sr ×1 at 0.6671 0.1447 0.2568
Li ×1 at 0.0020 0.2925 0.0358
Mn ×1 at 0.7819 0.7659 0.5031
Mn ×1 at 0.2839 0.2860 0.5216
Ga ×1 at 0.5171 0.5393 0.0321
Ga ×1 at 0.9983 0.8459 0.9776
O ×1 at 0.9459 0.8833 0.7659
O ×1 at 0.3587 0.3786 0.7352
O ×1 at 0.6363 0.6772 0.2700
O ×1 at 0.1756 0.0953 0.1600
O ×1 at 0.0243 0.0185 0.4924
O ×1 at 0.5246 0.5339 0.5141
O ×1 at 0.0223 0.4820 0.4757
O ×1 at 0.5166 0.0484 0.5105
O ×1 at 0.6724 0.7894 0.9889
O ×1 at 0.1595 0.5611 0.9997
O ×1 at 0.6598 0.2603 0.0021
Volume 250.3 Å³ per formula unit, formation energy -2.538 eV/atom

Rb3Li2GaMo4O16
Space group I-42d (No. 122), 104 atoms in the conventional cell
Cell: a = 11.708 Å, c = 11.827 Å
Rb ×8 at 0.6359 0.7500 0.1250
Rb ×4 at 0.5000 0.0000 0.7500
Li ×8 at 0.6246 0.2500 0.6250
Ga ×4 at 0.0000 0.5000 0.7500
Mo ×16 at 0.3583 0.6055 0.2312
O ×16 at 0.0307 0.6451 0.0419
O ×16 at 0.2212 0.6646 0.2251
O ×16 at 0.0609 0.8072 0.8173
O ×16 at 0.9260 0.1031 0.5893
Volume 405.3 Å³ per formula unit, formation energy -2.196 eV/atom
Same arrangement of atoms: Cs3Li2AlMo4O16, Cs3Li2GaMo4O16, Cs3Li2FeMo4O16

Li3GaN2
Space group Ia-3 (No. 206), 96 atoms in the conventional cell
Cell: a = 9.548 Å
Li ×48 at 0.1283 0.1028 0.6355
Ga ×16 at 0.8681 0.3681 0.1319
N ×24 at 0.0000 0.2500 0.5227
N ×8 at 0.2500 0.2500 0.7500
Volume 54.4 Å³ per formula unit, formation energy -0.653 eV/atom
Same arrangement of atoms: Na3InN2, Li3RuN2, Li3CoN2, Li3AlN2

LiSrGaN2
Space group C2/m (No. 12), 60 atoms in the conventional cell
Cell: a = 6.049 Å, b = 10.132 Å, c = 12.605 Å, β = 91.34 °
Sr ×4 at 0.0533 0.0000 0.2564
Sr ×4 at 0.5000 0.3197 0.5000
Sr ×4 at 0.5000 0.6658 0.0000
Li ×8 at 0.3689 0.1826 0.3187
Li ×4 at 0.4033 0.0000 0.0798
Ga ×8 at 0.3497 0.8377 0.8125
Ga ×4 at 0.6086 0.0000 0.4115
N ×8 at 0.7039 0.1592 0.3431
N ×4 at 0.2512 0.0000 0.8915
N ×8 at 0.6751 0.1777 0.8509
N ×4 at 0.2807 0.0000 0.4334
Volume 64.4 Å³ per formula unit, formation energy -0.732 eV/atom